Relaxed crystal structures (computed, ±1.2 kcal/mol per atom)

### Y2Cr2Fe15
Space group P6_3/mmc (No. 194), 38 atoms in the conventional cell
Cell: a = 8.443 Å, c = 8.278 Å
Y ×2 at 0.6667 0.3333 0.7500; neighbours 18 Fe at 2.98–3.20 Å, 2 Cr at 3.07 Å
Y ×2 at 0.0000 0.0000 0.7500; neighbours 18 Fe at 2.94–3.26 Å, 2 Y at 4.14 Å
Cr ×4 at 0.6667 0.3333 0.1207; neighbours 1 Cr at 2.14 Å, 12 Fe at 2.63–2.76 Å, 1 Y at 3.07 Å
Fe ×12 at 0.3319 0.1659 0.5127; neighbours 8 Fe at 2.44–2.59 Å, 1 Cr at 2.69 Å, 3 Y at 3.12–3.26 Å
Fe ×12 at 0.3299 0.3640 0.7500; neighbours 9 Fe at 2.45–3.36 Å, 2 Cr at 2.76 Å, 2 Y at 2.94–2.98 Å
Fe ×6 at 0.0000 0.5000 0.5000; neighbours 8 Fe at 2.44 Å, 2 Cr at 2.63 Å, 2 Y at 3.20 Å
Volume 255.5 Å³ per formula unit, formation energy 16 kcal/mol

### YCr3Fe9
Space group Imm2 (No. 44), 26 atoms in the conventional cell
Cell: a = 4.713 Å, b = 8.389 Å, c = 8.426 Å
Y ×2 at 0.5000 0.5000 0.4948; neighbours 17 Fe at 2.98–3.22 Å, 3 Cr at 3.08 Å, 2 Y at 4.71 Å
Cr ×2 at 0.5000 0.5000 0.8605; neighbours 9 Fe at 2.32–2.62 Å, 4 Cr at 2.87 Å, 1 Y at 3.08 Å
Cr ×4 at 0.0000 0.6317 0.0029; neighbours 3 Cr at 2.21–2.87 Å, 10 Fe at 2.57–2.83 Å, 1 Y at 3.09 Å
Fe ×4 at 0.5000 0.2269 0.0007; neighbours 7 Fe at 2.41–2.67 Å, 3 Cr at 2.58–2.64 Å, 2 Y at 3.03 Å
Fe ×2 at 0.0000 0.5000 0.2778; neighbours 8 Fe at 2.43–2.67 Å, 2 Cr at 2.57 Å, 2 Y at 2.98 Å
Fe ×2 at 0.0000 0.5000 0.7234; neighbours 6 Fe at 2.40–2.67 Å, 4 Cr at 2.60–2.62 Å, 2 Y at 3.04 Å
Fe ×8 at 0.2496 0.2516 0.7500; neighbours 7 Fe at 2.35–2.60 Å, 3 Cr at 2.57–2.62 Å, 2 Y at 3.18–3.22 Å
Fe ×2 at 0.5000 0.5000 0.1360; neighbours 5 Cr at 2.32–2.83 Å, 8 Fe at 2.56–2.64 Å, 1 Y at 3.02 Å
Volume 166.6 Å³ per formula unit, formation energy 17 kcal/mol

### YCr4Fe8
Space group I4/mmm (No. 139), 26 atoms in the conventional cell
Cell: a = 8.372 Å, c = 4.730 Å
Y ×2 at 0.5000 0.5000 0.5000; neighbours 16 Fe at 3.02–3.19 Å, 4 Cr at 3.08 Å, 2 Y at 4.73 Å
Cr ×8 at 0.5000 0.8676 0.5000; neighbours 5 Cr at 2.22–2.84 Å, 8 Fe at 2.56–2.65 Å, 1 Y at 3.08 Å
Fe ×8 at 0.2240 0.0000 0.5000; neighbours 6 Fe at 2.41–2.65 Å, 4 Cr at 2.56–2.65 Å, 2 Y at 3.02 Å
Fe ×8 at 0.7500 0.7500 0.2500; neighbours 6 Fe at 2.36–2.41 Å, 4 Cr at 2.60 Å, 2 Y at 3.19 Å
Volume 165.7 Å³ per formula unit, formation energy 18 kcal/mol
Same arrangement of atoms: SmMn8Ni4, TbV4Fe8

### ZrCrFe
Space group Amm2 (No. 38), 24 atoms in the conventional cell
Cell: a = 8.132 Å, b = 5.017 Å, c = 8.761 Å
Zr ×4 at 0.1902 0.5000 0.1660; neighbours 5 Fe at 2.90–2.95 Å, 7 Cr at 2.93–2.97 Å, 4 Zr at 3.08–3.09 Å
Zr ×4 at 0.3139 0.0000 0.3339; neighbours 5 Cr at 2.92–2.97 Å, 7 Fe at 2.93–2.95 Å, 4 Zr at 3.03–3.08 Å
Cr ×4 at 0.2485 0.0000 0.0008; neighbours 2 Cr at 2.51 Å, 4 Fe at 2.51–2.53 Å, 6 Zr at 2.93–2.97 Å
Cr ×4 at 0.0000 0.2465 0.4142; neighbours 2 Fe at 2.46–2.58 Å, 4 Cr at 2.47–2.54 Å, 6 Zr at 2.92–2.96 Å
Fe ×2 at 0.0000 0.0000 0.1709; neighbours 6 Cr at 2.46–2.58 Å, 6 Zr at 2.93–2.95 Å
Fe ×4 at 0.5000 0.2526 0.0843; neighbours 4 Fe at 2.48–2.55 Å, 2 Cr at 2.52 Å, 6 Zr at 2.90–2.95 Å
Fe ×2 at 0.5000 0.5000 0.3312; neighbours 4 Fe at 2.49–2.55 Å, 2 Cr at 2.53 Å, 6 Zr at 2.91–2.93 Å
Volume 44.7 Å³ per formula unit, formation energy −9 kcal/mol

### ZrCrFe
Space group F-43m (No. 216), 12 atoms in the conventional cell
Cell: a = 5.876 Å
Zr ×4 at 0.7500 0.2500 0.2500; neighbours 4 Cr at 2.54 Å, 6 Fe at 2.94 Å, 12 Zr at 4.15 Å
Cr ×4 at 0.5000 0.5000 0.5000; neighbours 4 Zr at 2.54 Å, 4 Fe at 2.54 Å
Fe ×4 at 0.7500 0.7500 0.2500; neighbours 4 Cr at 2.54 Å, 6 Zr at 2.94 Å
Volume 50.7 Å³ per formula unit, formation energy 52 kcal/mol
Same arrangement of atoms: TbNiSb, TbAuPb, TbNiBi, YPtBi

### Zr2Cr3Fe
Space group Amm2 (No. 38), 24 atoms in the conventional cell
Cell: a = 8.196 Å, b = 5.084 Å, c = 8.719 Å
Zr ×4 at 0.8143 0.5000 0.1658; neighbours 4 Fe at 2.94 Å, 8 Cr at 2.95–2.97 Å, 4 Zr at 3.04–3.10 Å
Zr ×4 at 0.6908 0.5000 0.8330; neighbours 10 Cr at 2.90–2.98 Å, 2 Fe at 2.92 Å, 4 Zr at 3.07–3.13 Å
Cr ×2 at 0.0000 0.5000 0.6722; neighbours 4 Fe at 2.46–2.58 Å, 2 Cr at 2.51 Å, 6 Zr at 2.90–2.96 Å
Cr ×4 at 0.5000 0.2534 0.0846; neighbours 6 Cr at 2.49–2.58 Å, 6 Zr at 2.95–2.97 Å
Cr ×2 at 0.5000 0.5000 0.3316; neighbours 6 Cr at 2.49–2.55 Å, 6 Zr at 2.95–2.98 Å
Cr ×4 at 0.2454 0.5000 0.4997; neighbours 2 Fe at 2.50 Å, 4 Cr at 2.51–2.56 Å, 6 Zr at 2.95–2.97 Å
Fe ×4 at 0.0000 0.7470 0.9151; neighbours 4 Cr at 2.46–2.58 Å, 2 Fe at 2.51–2.57 Å, 6 Zr at 2.92–2.95 Å
Volume 90.8 Å³ per formula unit, formation energy −12 kcal/mol

### Zr2CrFe3
Space group P6_3/mmc (No. 194), 12 atoms in the conventional cell
Cell: a = 5.011 Å, c = 8.089 Å
Zr ×4 at 0.6667 0.3333 0.4379; neighbours 9 Fe at 2.90–2.93 Å, 3 Cr at 2.94 Å, 4 Zr at 3.04–3.06 Å
Cr ×2 at 0.0000 0.0000 0.5000; neighbours 6 Fe at 2.50 Å, 6 Zr at 2.94 Å
Fe ×6 at 0.1693 0.3385 0.2500; neighbours 4 Fe at 2.47–2.54 Å, 2 Cr at 2.50 Å, 6 Zr at 2.90–2.93 Å
Volume 87.9 Å³ per formula unit, formation energy −24 kcal/mol
Same arrangement of atoms: Nb2IrAl3, Er2CoAl3, Nb2Co3Ge, Zr2VRe3

### CrGa4
Space group Im-3m (No. 229), 10 atoms in the conventional cell
Cell: a = 5.631 Å
Cr ×2 at 0.0000 0.0000 0.0000; neighbours 8 Ga at 2.44 Å
Ga ×8 at 0.7500 0.7500 0.2500; neighbours 2 Cr at 2.44 Å, 6 Ga at 2.82 Å
Volume 89.3 Å³ per formula unit, formation energy −17 kcal/mol
Same arrangement of atoms: NiHg4, PtHg4, MnGa4


Relaxed crystal structures (±5 kJ/mol per atom)

### Li4Cr3GaO8
Space group P-1 (No. 2), 32 atoms in the conventional cell
Cell: a = 5.052 Å, b = 7.659 Å, c = 7.663 Å, α = 81.77 °, β = 71.03 °, γ = 83.78 °
Li ×2; neighbours 6 O at 2.12 Å
Li ×2; neighbours 6 O at 2.12 Å
Li ×2; neighbours 6 O at 2.12 Å
Li ×1; neighbours 6 O at 2.12 Å
Li ×1; neighbours 6 O at 2.12 Å
Cr ×2; neighbours 6 O at 1.99 Å
Cr ×2; neighbours 6 O at 1.98 Å
Cr ×2; neighbours 6 O at 1.99 Å
Ga ×2; neighbours 6 O at 1.98 Å
O ×2; neighbours 1 Ga at 1.99 Å, 2 Cr at 1.99 Å, 3 Li at 2.12 Å
O ×2; neighbours 1 Ga at 1.99 Å, 2 Cr at 1.99 Å, 3 Li at 2.12 Å
O ×2; neighbours 3 Cr at 1.99 Å, 3 Li at 2.12 Å
O ×2; neighbours 1 Ga at 1.99 Å, 2 Cr at 1.99 Å, 3 Li at 2.12 Å
O ×2; neighbours 1 Ga at 1.98 Å, 2 Cr at 1.99 Å, 3 Li at 2.12 Å
O ×2; neighbours 3 Cr at 1.99 Å, 3 Li at 2.12 Å
O ×2; neighbours 2 Ga at 1.98 Å, 1 Cr at 1.99 Å, 3 Li at 2.12 Å
O ×2; neighbours 3 Cr at 1.98 Å, 3 Li at 2.12 Å
Volume 138.4 Å³ per formula unit, formation energy -3690 kJ/mol

### Mg6CrGa
Space group Amm2 (No. 38), 16 atoms in the conventional cell
Cell: a = 4.945 Å, b = 6.132 Å, c = 10.722 Å
Mg ×4; neighbours 8 Mg at 3.05–3.09 Å, 2 Cr at 3.08–3.10 Å, 2 Ga at 3.09 Å
Mg ×4; neighbours 8 Mg at 3.02–3.16 Å, 2 Cr at 3.03 Å, 2 Ga at 3.05 Å
Mg ×2; neighbours 2 Cr at 3.02 Å, 10 Mg at 3.02–3.16 Å
Mg ×2; neighbours 2 Ga at 3.03 Å, 10 Mg at 3.05–3.12 Å
Cr ×2; neighbours 10 Mg at 3.02–3.10 Å, 2 Ga at 3.07 Å
Ga ×2; neighbours 10 Mg at 3.03–3.09 Å, 2 Cr at 3.07 Å
Volume 162.6 Å³ per formula unit, formation energy 68 kJ/mol